# Crystal structures of LiMg6Si (computed, from a machine-learned potential, ±1.2 kcal/mol)

A) Amm2, 163.4 Å³ per formula unit, relative energy 0.0 kcal/mol; a = 4.923 Å, b = 6.235 Å, c = 10.648 Å
   Li (0.000, 0.500, 0.332): 10 Mg at 3.00–3.17 Å
   Mg (0.000, 0.257, 0.088): 2 Li at 3.00–3.17 Å, 2 Si at 3.01 Å, 8 Mg at 3.02–3.21 Å
   Mg (0.000, 0.500, 0.836): 10 Mg at 3.03–3.09 Å, 2 Li at 3.12 Å
   Mg (0.500, 0.246, 0.911): 1 Si at 3.02 Å, 2 Li at 3.02 Å, 8 Mg at 3.03–3.17 Å
   Mg (0.500, 0.500, 0.666): 10 Mg at 3.05–3.11 Å, 2 Si at 3.12 Å
   Si (0.500, 0.500, 0.167): 8 Mg at 3.01–3.12 Å

B) Amm2, 164.0 Å³ per formula unit, relative energy 0.9 kcal/mol; a = 4.930 Å, b = 6.202 Å, c = 10.727 Å
   Li (0.500, 0.500, 0.667): 10 Mg at 3.04–3.12 Å
   Mg (0.500, 0.748, 0.915): 8 Mg at 3.04–3.13 Å, 2 Li at 3.08–3.12 Å, 2 Si at 3.09 Å
   Mg (0.000, 0.748, 0.087): 2 Si at 3.03 Å, 8 Mg at 3.04–3.15 Å, 2 Li at 3.04 Å
   Mg (0.000, 0.500, 0.832): 10 Mg at 3.04–3.13 Å, 2 Li at 3.04 Å
   Mg (0.000, 0.500, 0.332): 2 Si at 3.04 Å, 10 Mg at 3.04–3.15 Å
   Si (0.500, 0.500, 0.166): 10 Mg at 3.03–3.10 Å

---

# Relaxed crystal structures (±0.05 eV per atom)

MgSi
Space group P1 (No. 1), 12 atoms in the conventional cell
Cell: a = 4.953 Å, b = 5.341 Å, c = 8.671 Å, α = 81.02 °, β = 88.40 °, γ = 87.70 °
Mg ×1 at 0.7543 0.4571 0.0641; neighbours 6 Si at 2.75–3.12 Å, 6 Mg at 3.07–3.45 Å
Mg ×1 at 0.2561 0.5297 0.8488; neighbours 6 Si at 2.64–3.07 Å, 5 Mg at 3.07–3.32 Å
Mg ×1 at 0.0526 0.0489 0.6115; neighbours 4 Si at 2.73–2.96 Å, 5 Mg at 3.03–3.32 Å
Mg ×1 at 0.5479 0.3849 0.4701; neighbours 5 Si at 2.72–2.82 Å, 5 Mg at 3.18–3.47 Å
Mg ×1 at 0.5713 0.0243 0.8365; neighbours 5 Si at 2.65–3.07 Å, 7 Mg at 3.03–3.45 Å
Mg ×1 at 0.7801 0.9072 0.2648; neighbours 7 Si at 2.70–3.04 Å, 4 Mg at 3.17–3.47 Å
Si ×1 at 0.3022 0.7134 0.1598; neighbours 3 Si at 2.42–2.45 Å, 4 Mg at 2.75–3.03 Å
Si ×1 at 0.5586 0.8535 0.5562; neighbours 1 Si at 2.44 Å, 6 Mg at 2.70–2.82 Å
Si ×1 at 0.2990 0.1733 0.1546; neighbours 3 Si at 2.40–2.45 Å, 5 Mg at 2.79–3.10 Å
Si ×1 at 0.0608 0.9906 0.9564; neighbours 2 Si at 2.43–2.45 Å, 7 Mg at 2.65–3.12 Å
Si ×1 at 0.0532 0.4020 0.3340; neighbours 2 Si at 2.40–2.42 Å, 5 Mg at 2.74–2.95 Å
Si ×1 at 0.7639 0.5149 0.7434; neighbours 1 Si at 2.44 Å, 6 Mg at 2.64–3.07 Å
Volume 37.7 Å³ per formula unit, formation energy 0.07 eV per formula unit

Ba4WN4Cl2
Space group P2_1/m (No. 11), 22 atoms in the conventional cell
Cell: a = 8.433 Å, b = 6.128 Å, c = 10.693 Å, β = 99.42 °
Ba ×2 at 0.7880 0.7500 0.2092; neighbours 4 N at 2.67–2.73 Å, 2 Cl at 3.34 Å
Ba ×2 at 0.5013 0.7500 0.8709; neighbours 6 N at 2.76–3.22 Å, 2 Cl at 3.26–3.35 Å
Ba ×2 at 0.9436 0.7500 0.8773; neighbours 7 N at 2.78–3.52 Å, 2 Cl at 3.20–3.47 Å
Ba ×2 at 0.3152 0.7500 0.4126; neighbours 2 N at 2.61–2.65 Å, 4 Cl at 3.08–3.26 Å
W ×2 at 0.2727 0.7500 0.1011; neighbours 4 N at 1.86 Å
N ×2 at 0.5335 0.2500 0.7864; neighbours 1 W at 1.86 Å, 4 Ba at 2.65–3.22 Å
N ×4 at 0.7442 0.0019 0.0027; neighbours 1 W at 1.87 Å, 5 Ba at 2.67–3.13 Å
N ×2 at 0.1101 0.7500 0.2013; neighbours 1 W at 1.87 Å, 5 Ba at 2.61–3.52 Å
Cl ×2 at 0.8298 0.2500 0.3351; neighbours 5 Ba at 3.14–3.34 Å
Cl ×2 at 0.3413 0.2500 0.3970; neighbours 5 Ba at 3.08–3.47 Å
Volume 272.6 Å³ per formula unit, formation energy -17.06 eV per formula unit

IO3
Space group P2_1 (No. 4), 16 atoms in the conventional cell
Cell: a = 5.211 Å, b = 4.614 Å, c = 8.601 Å, β = 96.95 °
I ×2 at 0.0472 0.2515 0.8444; neighbours 6 O at 1.76–2.03 Å
I ×2 at 0.4212 0.2596 0.3253; neighbours 4 O at 1.78–2.33 Å
O ×2 at 0.7117 0.0459 0.8223; neighbours 2 I at 1.90–1.98 Å
O ×2 at 0.8503 0.5169 0.3004; neighbours 1 I at 1.78 Å
O ×2 at 0.3230 0.4732 0.8773; neighbours 1 I at 1.76 Å
O ×2 at 0.1344 0.0083 0.3259; neighbours 2 I at 1.89–2.03 Å
O ×2 at 0.3510 0.4439 0.4973; neighbours 2 I at 1.78–2.33 Å
O ×2 at 0.1518 0.0005 0.0231; neighbours 2 I at 1.95–1.99 Å
Volume 51.3 Å³ per formula unit, formation energy -0.04 eV per formula unit

PbSbS2
Space group Amm2 (No. 38), 8 atoms in the conventional cell
Cell: a = 4.329 Å, b = 3.838 Å, c = 11.385 Å
Sb ×2 at 0.0000 0.0000 0.1283; neighbours 5 S at 2.49–2.89 Å
Pb ×2 at 0.5000 0.5000 0.3831; neighbours 7 S at 2.82–3.46 Å
S ×2 at 0.5000 0.5000 0.1357; neighbours 3 Pb at 2.82–3.46 Å, 4 Sb at 2.89 Å
S ×2 at 0.0000 0.0000 0.3466; neighbours 1 Sb at 2.49 Å, 4 Pb at 2.92 Å
Volume 94.6 Å³ per formula unit, formation energy -0.92 eV per formula unit

---

# Crystal structures of Mg7Si4 (±7 kJ/mol)

A) Pm, 224.8 Å³ per formula unit, relative energy 93.0 kJ/mol; a = 8.790 Å, b = 3.616 Å, c = 14.241 Å, β = 96.6 °
   Mg: 1 to 4 Si at 2.66–3.12 Å, 5 to 8 Mg at 2.90–3.52 Å
   Si: 2 to 3 Si at 2.37–2.58 Å, 4 to 6 Mg at 2.66–3.12 Å
B) P1, 218.3 Å³ per formula unit, relative energy 51.7 kJ/mol; a = 5.109 Å, b = 5.832 Å, c = 15.290 Å, α = 95.8 °, β = 94.3 °, γ = 104.4 °
   Mg: 1 to 6 Si at 2.57–3.15 Å, 5 to 9 Mg at 2.87–3.51 Å
   Si: 1 to 3 Si at 2.35–2.63 Å, 5 to 8 Mg at 2.57–3.15 Å
C) P1, 214.2 Å³ per formula unit, relative energy 0.0 kJ/mol; a = 5.259 Å, b = 5.946 Å, c = 13.897 Å, α = 99.0 °, β = 93.5 °, γ = 90.8 °
   Mg: 2 to 5 Si at 2.66–3.14 Å, 5 to 10 Mg at 2.83–3.52 Å
   Si: 0 to 3 Si at 2.43–2.50 Å, 5 to 9 Mg at 2.66–3.14 Å